Relaxed crystal structures (calculated, ±3 kJ/mol per atom)

MgFe8O14F2
Space group P1 (No. 1), 25 atoms in the conventional cell
Cell: a = 4.673 Å, b = 4.776 Å, c = 11.612 Å, α = 90.48 °, β = 90.59 °, γ = 91.24 °
Mg ×1 at 0.5170 0.9556 0.0027; neighbours 5 O at 1.88–2.18 Å, 1 F at 1.98 Å
Fe ×1 at 0.0608 0.3154 0.0037; neighbours 4 O at 1.78–1.86 Å
Fe ×1 at 0.0117 0.9597 0.2504; neighbours 6 O at 1.93–2.18 Å
Fe ×1 at 0.9858 0.9997 0.4979; neighbours 5 O at 1.84–1.94 Å, 1 F at 2.21 Å
Fe ×1 at 0.0301 0.9781 0.7406; neighbours 5 O at 1.93–2.06 Å, 1 F at 2.21 Å
Fe ×1 at 0.5124 0.4908 0.1432; neighbours 6 O at 1.76–2.03 Å
Fe ×1 at 0.5286 0.4737 0.6249; neighbours 5 O at 1.92–2.08 Å, 1 F at 2.04 Å, 1 Fe at 2.67 Å
Fe ×1 at 0.5018 0.4637 0.8542; neighbours 5 O at 1.85–2.28 Å, 1 F at 2.03 Å, 1 Fe at 2.67 Å
Fe ×1 at 0.5142 0.4591 0.3778; neighbours 5 O at 1.84–2.09 Å, 1 F at 1.97 Å
O ×1 at 0.2436 0.1537 0.1287; neighbours 3 Fe at 1.86–2.03 Å, 1 Mg at 2.18 Å
O ×1 at 0.2092 0.1643 0.6127; neighbours 3 Fe at 1.84–2.08 Å
O ×1 at 0.2332 0.1442 0.8786; neighbours 3 Fe at 1.86–2.00 Å, 1 Mg at 2.16 Å
O ×1 at 0.1989 0.1565 0.3771; neighbours 3 Fe at 1.88–2.04 Å
O ×1 at 0.6797 0.3239 0.0060; neighbours 3 Fe at 1.78–2.06 Å, 1 Mg at 1.90 Å
O ×1 at 0.7154 0.3042 0.2435; neighbours 3 Fe at 1.76–2.18 Å
O ×1 at 0.7078 0.2943 0.4972; neighbours 3 Fe at 1.84–1.94 Å
O ×1 at 0.7326 0.2882 0.7483; neighbours 3 Fe at 1.85–2.06 Å
O ×1 at 0.2848 0.6320 0.0146; neighbours 3 Fe at 1.82–2.28 Å, 1 Mg at 1.88 Å
O ×1 at 0.2990 0.6413 0.2505; neighbours 3 Fe at 1.76–2.05 Å
O ×1 at 0.2988 0.6626 0.7452; neighbours 3 Fe at 1.85–1.99 Å
O ×1 at 0.7544 0.7824 0.1315; neighbours 2 Fe at 1.78–1.99 Å, 1 Mg at 2.04 Å
O ×1 at 0.8070 0.7970 0.3776; neighbours 3 Fe at 1.87–2.09 Å
O ×1 at 0.8110 0.8002 0.6148; neighbours 3 Fe at 1.85–2.03 Å
F ×1 at 0.3052 0.6647 0.4973; neighbours 3 Fe at 1.97–2.21 Å
F ×1 at 0.7654 0.8029 0.8809; neighbours 1 Mg at 1.98 Å, 2 Fe at 2.03–2.21 Å
Volume 259.1 Å³ per formula unit, formation energy -3889 kJ/mol

MgFe6O7F5
Space group P1 (No. 1), 19 atoms in the conventional cell
Cell: a = 5.051 Å, b = 5.148 Å, c = 8.772 Å, α = 90.03 °, β = 91.24 °, γ = 102.54 °
Mg ×1 at 0.4901 0.9729 0.6523; neighbours 3 O at 1.93–2.07 Å, 3 F at 1.96–2.20 Å
Fe ×1 at 0.9422 0.0218 0.0258; neighbours 3 O at 1.89–1.94 Å, 2 F at 1.94–2.03 Å
Fe ×1 at 0.9975 0.0105 0.6728; neighbours 3 O at 1.95–2.08 Å, 3 F at 2.09–2.22 Å
Fe ×1 at 0.9934 0.0772 0.3476; neighbours 3 O at 1.90–1.95 Å, 3 F at 2.01–2.15 Å
Fe ×1 at 0.4654 0.5127 0.8454; neighbours 4 O at 1.91–2.05 Å, 1 F at 2.00 Å
Fe ×1 at 0.5387 0.4170 0.1603; neighbours 4 O at 1.89–1.96 Å, 1 F at 2.24 Å
Fe ×1 at 0.5741 0.4491 0.5050; neighbours 4 O at 1.90–2.00 Å, 1 F at 1.99 Å
O ×1 at 0.7830 0.1831 0.5115; neighbours 3 Fe at 1.90–2.08 Å, 1 Mg at 2.07 Å
O ×1 at 0.7893 0.1943 0.1800; neighbours 3 Fe at 1.89–1.95 Å
O ×1 at 0.2779 0.2832 0.9970; neighbours 3 Fe at 1.91–1.95 Å
O ×1 at 0.3301 0.2846 0.6717; neighbours 3 Fe at 1.94–2.00 Å, 1 Mg at 1.96 Å
O ×1 at 0.3221 0.3382 0.3399; neighbours 3 Fe at 1.90–1.93 Å
O ×1 at 0.6975 0.6806 0.0077; neighbours 3 Fe at 1.91–1.96 Å
O ×1 at 0.6955 0.6976 0.6706; neighbours 3 Fe at 1.93–2.05 Å, 1 Mg at 1.93 Å
F ×1 at 0.7691 0.1519 0.8381; neighbours 2 Fe at 2.03–2.10 Å, 1 Mg at 2.20 Å
F ×1 at 0.7340 0.7026 0.3437; neighbours 3 Fe at 1.99–2.24 Å
F ×1 at 0.2441 0.7860 0.8106; neighbours 1 Mg at 1.99 Å, 2 Fe at 2.00–2.22 Å
F ×1 at 0.1434 0.8801 0.1843; neighbours 2 Fe at 1.94–2.01 Å
F ×1 at 0.1988 0.8566 0.5002; neighbours 1 Mg at 1.96 Å, 2 Fe at 2.09–2.15 Å
Volume 222.6 Å³ per formula unit, formation energy -3743 kJ/mol

MgFe8O8F8
Space group P1 (No. 1), 25 atoms in the conventional cell
Cell: a = 3.041 Å, b = 9.633 Å, c = 9.648 Å, α = 94.71 °, β = 90.13 °, γ = 90.36 °
Mg ×1 at 0.4969 0.9956 0.2685; neighbours 3 O at 1.95–2.12 Å, 3 F at 2.00 Å
Fe ×1 at 0.0021 0.0305 0.9890; neighbours 2 O at 2.01–2.11 Å, 3 F at 2.01–2.12 Å
Fe ×1 at 0.9999 0.5158 0.9798; neighbours 6 O at 1.95–2.05 Å
Fe ×1 at 0.4978 0.7226 0.2386; neighbours 3 O at 1.77–2.02 Å, 3 F at 2.10–2.32 Å
Fe ×1 at 0.4912 0.3009 0.1887; neighbours 3 O at 1.80–1.89 Å, 1 F at 2.00 Å
Fe ×1 at 0.0010 0.4955 0.5195; neighbours 3 O at 1.88 Å, 3 F at 2.16–2.22 Å
Fe ×1 at 0.9983 0.9859 0.5452; neighbours 6 F at 1.94–2.09 Å
Fe ×1 at 0.5079 0.7205 0.7603; neighbours 3 O at 1.86–1.95 Å, 3 F at 2.12–2.17 Å
Fe ×1 at 0.4989 0.2885 0.7394; neighbours 3 O at 1.82–1.93 Å, 3 F at 2.04–2.16 Å
O ×1 at 0.5005 0.6056 0.0869; neighbours 3 Fe at 1.77–2.00 Å
O ×1 at 0.4817 0.1132 0.1138; neighbours 3 Fe at 1.89–2.11 Å, 1 Mg at 1.95 Å
O ×1 at 0.9971 0.8526 0.2048; neighbours 2 Fe at 2.01 Å, 2 Mg at 2.10–2.12 Å
O ×1 at 0.9928 0.3760 0.1289; neighbours 3 Fe at 1.80–2.05 Å
O ×1 at 0.5036 0.5941 0.5920; neighbours 3 Fe at 1.90–1.95 Å
O ×1 at 0.9993 0.3475 0.6355; neighbours 3 Fe at 1.88–1.93 Å
O ×1 at 0.0070 0.6584 0.8476; neighbours 3 Fe at 1.86–1.95 Å
O ×1 at 0.4986 0.4160 0.8893; neighbours 3 Fe at 1.82–1.97 Å
F ×1 at 0.9996 0.6265 0.3478; neighbours 3 Fe at 2.10–2.16 Å
F ×1 at 0.9975 0.0967 0.3676; neighbours 2 Mg at 2.00 Å, 1 Fe at 2.09 Å
F ×1 at 0.4968 0.8812 0.4336; neighbours 1 Mg at 2.01 Å, 3 Fe at 2.07–2.32 Å
F ×1 at 0.4962 0.3851 0.3849; neighbours 3 Fe at 2.00–2.22 Å
F ×1 at 0.5009 0.1023 0.6220; neighbours 3 Fe at 2.00–2.04 Å
F ×1 at 0.0110 0.8378 0.6704; neighbours 3 Fe at 1.94–2.12 Å
F ×1 at 1.0000 0.1724 0.8374; neighbours 3 Fe at 2.08–2.16 Å
F ×1 at 0.5233 0.9134 0.8932; neighbours 3 Fe at 2.01–2.17 Å
Volume 281.7 Å³ per formula unit, formation energy -5105 kJ/mol

MgFe6O6F6
Space group P1 (No. 1), 19 atoms in the conventional cell
Cell: a = 5.620 Å, b = 5.823 Å, c = 7.500 Å, α = 108.02 °, β = 97.17 °, γ = 111.84 °
Mg ×1 at 0.0147 0.5076 0.0054; neighbours 2 F at 1.91–1.94 Å, 4 O at 2.04–2.14 Å
Fe ×1 at 0.6278 0.5295 0.1997; neighbours 4 O at 1.90–2.04 Å, 1 F at 1.93 Å
Fe ×1 at 0.3230 0.0262 0.3622; neighbours 3 O at 1.84–1.99 Å, 3 F at 2.01–2.15 Å
Fe ×1 at 0.6965 0.0102 0.6612; neighbours 2 O at 1.98–2.01 Å, 4 F at 2.04–2.13 Å
Fe ×1 at 0.3777 0.4182 0.7956; neighbours 4 O at 1.81–1.99 Å, 1 F at 2.07 Å
Fe ×1 at 0.9833 0.5006 0.5030; neighbours 3 O at 1.90–2.00 Å, 3 F at 2.04–2.17 Å
Fe ×1 at 0.9911 0.9955 0.0038; neighbours 2 O at 1.98–2.00 Å, 4 F at 2.06–2.20 Å
O ×1 at 0.0296 0.6686 0.3063; neighbours 3 Fe at 1.99–2.04 Å, 1 Mg at 2.14 Å
O ×1 at 0.4163 0.1418 0.6290; neighbours 3 Fe at 1.81–2.01 Å
O ×1 at 0.0012 0.3533 0.7062; neighbours 3 Fe at 1.98 Å, 1 Mg at 2.12 Å
O ×1 at 0.6203 0.3290 0.3585; neighbours 3 Fe at 1.90–1.94 Å
O ×1 at 0.2739 0.3410 0.0214; neighbours 3 Fe at 1.94–2.00 Å, 1 Mg at 2.04 Å
O ×1 at 0.7267 0.6437 0.9834; neighbours 3 Fe at 1.95–2.00 Å, 1 Mg at 2.06 Å
F ×1 at 0.3982 0.6634 0.6437; neighbours 3 Fe at 2.04–2.14 Å
F ×1 at 0.9369 0.8086 0.6919; neighbours 3 Fe at 2.04–2.18 Å
F ×1 at 0.2759 0.8636 0.0649; neighbours 1 Mg at 1.91 Å, 2 Fe at 2.07 Å
F ×1 at 0.5828 0.8331 0.3607; neighbours 3 Fe at 1.93–2.15 Å
F ×1 at 0.7341 0.1637 0.9656; neighbours 1 Mg at 1.94 Å, 2 Fe at 2.06–2.13 Å
F ×1 at 0.0734 0.1906 0.3208; neighbours 3 Fe at 2.01–2.20 Å
Volume 208.5 Å³ per formula unit, formation energy -3956 kJ/mol